## Lowest-energy products of mixtures of solids, 0 K (computed, from a machine-learned potential)

Na2S + Th ⟶ 2 Na + ThS   −0.22 ± 0.3 eV
FeF2 + Rh: no products of lower energy found

* * *

## Polymorphs of Na2S2O3 (±1.1 kcal/mol)

1) P1, 120.4 Å³ per formula unit, relative energy 116.9 kcal/mol; a = 6.444 Å, b = 6.561 Å, c = 9.538 Å, α = 80.5 °, β = 81.8 °, γ = 65.7 °
   Na: 2 to 6 O at 2.23–2.93 Å, 0 to 4 S at 2.71–3.30 Å
   S: 0 to 2 S at 2.04–2.09 Å, 0 to 4 Na at 2.71–3.30 Å, 0 to 3 O at 1.53–1.55 Å
   O: 0 to 1 O at 1.21–1.34 Å, 0 to 4 Na at 2.23–2.93 Å, 0 to 1 S at 1.53–1.55 Å
2) P2_1/c, 107.3 Å³ per formula unit, relative energy 0.0 kcal/mol; a = 8.440 Å, b = 8.030 Å, c = 6.376 Å, β = 96.7 °
   Na: 4 to 5 O at 2.33–2.57 Å, 2 S at 2.84–3.05 Å
   S: 0 to 3 O at 1.47 Å, 1 S at 2.00 Å, 0 to 4 Na at 2.84–3.05 Å
   O: 1 S at 1.47 Å, 3 Na at 2.33–2.57 Å
3) Pna2_1, 110.0 Å³ per formula unit, relative energy 0.4 kcal/mol; a = 10.613 Å, b = 15.734 Å, c = 7.905 Å
   Na: 3 to 6 O at 2.25–2.82 Å, 1 to 4 S at 2.74–3.53 Å
   S: 0 to 3 O at 1.46–1.49 Å, 1 S at 1.99–2.01 Å, 0 to 5 Na at 2.74–3.53 Å
   O: 1 S at 1.46–1.49 Å, 2 to 3 Na at 2.25–2.82 Å

* * *

## Polymorphs of Na2S2O5 (±1.4 kcal/mol)

A) P1, 135.5 Å³ per formula unit, relative energy 60.9 kcal/mol
   Na: 5 to 8 O at 2.22–3.01 Å
   S: 2 to 3 O at 1.45–1.60 Å, 1 S at 2.18–2.32 Å
   O: 0 to 1 S at 1.45–1.60 Å, 1 to 3 Na at 2.22–3.01 Å, 0 to 1 O at 1.21–1.51 Å

B) P2_1/c, 130.8 Å³ per formula unit, relative energy 0.0 kcal/mol
   Na: 6 to 7 O at 2.27–2.89 Å
   S: 2 to 3 O at 1.46–1.50 Å, 1 S at 2.21 Å
   O: 1 S at 1.46–1.50 Å, 2 to 3 Na at 2.27–2.89 Å

* * *

## Reaction energies between solids at 0 K

Na2S + CdBr2 → 2 NaBr + CdS   -1.95 ± 0.14 eV
4 YN + 3 ZrBr4 → 4 YBr3 + Zr3N4   -9.27 ± 0.8 eV
BeTe + SrO → BeO + SrTe   -3.11 ± 0.12 eV
2 GaBr3 + Y2S3 → Ga2S3 + 2 YBr3   -1.70 ± 0.3 eV
Rb2S + 2 AgCl → 2 RbCl + Ag2S   -3.07 ± 0.16 eV
3 SrF2 + Al2Te3 → 3 SrTe + 2 AlF3   -2.40 ± 0.4 eV
3 SrBr2 + 2 AlCl3 → 3 SrCl2 + 2 AlBr3   0.46 ± 0.12 eV
2 CdF2 + ZrBr4 → 2 CdBr2 + ZrF4   -4.37 ± 0.08 eV
2 CdO + ZrSe2 → 2 CdSe + ZrO2   -4.52 ± 0.2 eV
3 Na2Te + 2 NdCl3 → 6 NaCl + Nd2Te3   -2.78 ± 0.5 eV

* * *

## Coordination of Na by S alone, 383 crystal sites

- 6: share 68%
- 4: share 13%
- 5: share 10%
- 8: share 5%
- 7: share 4%
- other: share 1%

* * *

## Polymorphs of Na2SO5 (±7 meV/atom)

1) P1, 110.1 Å³ per formula unit, energy above the lowest 264 meV/atom; a = 6.026 Å, b = 6.034 Å, c = 6.887 Å, α = 95.0 °, β = 97.0 °, γ = 116.2 °
   Na: 6 O at 2.29–2.94 Å
   S: 3 O at 1.48–1.62 Å
   O: 0 to 1 S at 1.48–1.62 Å, 1 to 3 Na at 2.29–2.94 Å, 0 to 1 O at 1.48 Å
2) P1, 121.7 Å³ per formula unit, energy above the lowest 0 meV/atom; a = 5.856 Å, b = 6.027 Å, c = 7.267 Å, α = 95.0 °, β = 104.0 °, γ = 99.5 °
   Na: 6 to 7 O at 2.28–2.96 Å
   S: 3 O at 1.47–1.70 Å
   O: 0 to 2 O at 1.20–1.52 Å, 2 to 3 Na at 2.28–2.96 Å, 0 to 1 S at 1.47–1.70 Å